# Relaxed crystal structure (calculated, ±0.7 kcal/mol per atom)

### CuBiO2
Space group P2_1/m (No. 11), 8 atoms in the conventional cell
Cell: a = 6.096 Å, b = 3.539 Å, c = 6.682 Å, β = 116.68 °
Cu ×2 at 0.8614 0.2500 0.3315
Bi ×2 at 0.6933 0.2500 0.7628
O ×2 at 0.0680 0.2500 0.2000
O ×2 at 0.3821 0.7500 0.5799
Volume 64.4 Å³ per formula unit, formation energy -87 kcal/mol